Mixtures of solids and their lowest-energy products at 0 K (computed)

CrCl3 + Nd → Cr + NdCl3   −5.02 ± 0.1 eV
5 YbBr3 + 2 Pr → Pr2Br5 + 5 YbBr2   −9.30 ± 0.4 eV
2 HCl + Co → H2 + CoCl2   −0.77 ± 0.3 eV
2 CrO3 + 2 Bi → Bi2O3 + Cr2O3   −5.51 ± 0.2 eV
16 MoO2 + 17 Eu2O3 → Eu4Mo4O11 + 6 Eu5Mo2O12   −8.59 ± 0.7 eV
2 HBr + Pb → H2 + PbBr2   −1.59 ± 0.3 eV

* * *

Numbers of Cl neighbours of Cr, 39 sites with Cl alone

neighbours	share
6	95%
5	3%
4	3%

* * *

Crystal structures of Cu2H3ClO3 (±1.4 kcal/mol)

1) P2_1/m, 96.6 Å³ per formula unit, relative energy 1.6 kcal/mol; a = 5.611 Å, b = 6.093 Å, c = 5.657 Å, β = 92.9 °
   Cu: 4 to 5 O at 1.92–2.37 Å, 1 to 2 Cl at 2.70–2.78 Å
   H: 1 O at 0.97 Å
   Cl: 3 Cu at 2.70–2.78 Å
   O: 1 H at 0.97 Å, 3 Cu at 1.92–2.37 Å
2) C2/m, 93.1 Å³ per formula unit, relative energy 0.6 kcal/mol; a = 10.155 Å, b = 6.847 Å, c = 5.994 Å, β = 116.6 °
   Cu: 4 to 6 O at 1.93–2.31 Å, 0 to 2 Cl at 2.77 Å
   H: 1 O at 0.97 Å
   Cl: 3 Cu at 2.77 Å
   O: 1 H at 0.97 Å, 3 Cu at 1.93–2.31 Å
3) P2_1/c, 93.2 Å³ per formula unit, relative energy 0.1 kcal/mol; a = 6.125 Å, b = 6.797 Å, c = 10.033 Å, β = 116.8 °
   Cu: 4 to 6 O at 1.93–2.34 Å, 0 to 2 Cl at 2.75–2.82 Å
   H: 1 O at 0.97 Å
   Cl: 3 Cu at 2.75–2.82 Å
   O: 1 H at 0.97 Å, 3 Cu at 1.93–2.34 Å
4) Pnma, 93.1 Å³ per formula unit, relative energy 0.0 kcal/mol; a = 5.998 Å, b = 6.850 Å, c = 9.060 Å
   Cu: 4 to 5 O at 1.94–2.33 Å, 1 to 2 Cl at 2.75–2.77 Å
   H: 1 O at 0.97 Å
   Cl: 3 Cu at 2.75–2.77 Å
   O: 1 H at 0.97 Å, 3 Cu at 1.94–2.33 Å

* * *

Relaxed crystal structures (±0.05 eV per atom)

CuCl
Space group F-43m (No. 216), 8 atoms in the conventional cell
Cell: a = 5.398 Å
Cu ×4 at 0.2500 0.2500 0.7500
Cl ×4 at 0.0000 0.0000 0.0000
Volume 39.3 Å³ per formula unit, formation energy −1.41 eV per formula unit

---

H3PNF5
Space group P2_1/c (No. 14), 40 atoms in the conventional cell
Cell: a = 4.749 Å, b = 9.018 Å, c = 9.480 Å, β = 117.71 °
P ×4 at 0.1419 0.3859 0.2484
H ×4 at 0.6514 0.3360 0.4688
H ×4 at 0.3807 0.2240 0.4730
H ×4 at 0.5301 0.1897 0.3503
N ×4 at 0.4585 0.2722 0.4001
F ×4 at 0.8370 0.7852 0.3867
F ×4 at 0.1360 0.4782 0.3908
F ×4 at 0.1340 0.9824 0.3824
F ×4 at 0.8889 0.2716 0.2537
F ×4 at 0.5906 0.9933 0.2513
Volume 89.9 Å³ per formula unit, formation energy −19.46 eV per formula unit

* * *

Crystal structures of CuCl (±7 meV/atom)

1) F-43m, 39.3 Å³ per formula unit, energy above the lowest 0 meV/atom; a = 5.398 Å
   Cu (0.250, 0.250, 0.750): 4 Cl at 2.34 Å
   Cl (0.000, 0.000, 0.000): 4 Cu at 2.34 Å

2) P6_3mc, 39.4 Å³ per formula unit, energy above the lowest 0 meV/atom; a = 3.809 Å, c = 6.268 Å
   Cu (0.667, 0.333, 0.873): 4 Cl at 2.33 Å
   Cl (0.667, 0.333, 0.502): 4 Cu at 2.33 Å

3) Fm-3m, 33.3 Å³ per formula unit, energy above the lowest 102 meV/atom; a = 5.106 Å
   Cu (0.000, 0.000, 0.000): 6 Cl at 2.55 Å
   Cl (0.000, 0.500, 0.000): 6 Cu at 2.55 Å

4) Pa-3, 35.1 Å³ per formula unit, energy above the lowest 34 meV/atom; a = 6.549 Å
   Cu (0.130, 0.370, 0.630): 4 Cl at 2.34–2.48 Å
   Cl (0.652, 0.848, 0.152): 4 Cu at 2.34–2.48 Å

* * *

Relaxed crystal structure (±0.03 eV/atom)

CuCl2
Space group Amm2 (No. 38), 6 atoms in the conventional cell
Cell: a = 4.336 Å, b = 4.678 Å, c = 5.810 Å
Cu ×2; neighbours 5 Cl at 2.25–2.49 Å
Cl ×2; neighbours 2 Cu at 2.25 Å
Cl ×2; neighbours 3 Cu at 2.37–2.49 Å
Volume 58.9 Å³ per formula unit, formation energy -0.527 eV/atom

* * *

Median bond lengths in relaxed crystals

bond,neighbours,"average length, median (Å)","average length, middle 80% (Å)",crystals,example
Cu–Cl,4,2.34,2.24–2.41,35,Cu2ZrCl6
Ag–Cl,4,2.61,2.57–3.02,8,Ag3Cl
Au–Cl,4,2.29,2.28–2.32,40,Au3N3Cl12O2

* * *

- Cu–Cl: neighbours 6, average length, median 2.51 Å, average length, middle 80% 2.47–2.56 Å, crystals 77, example K2CuTmCl6
- Ag–Cl: neighbours 6, average length, median 2.67 Å, average length, middle 80% 2.57–2.73 Å, crystals 85, example Cs2AgBiCl6
- Au–Cl: neighbours 6, average length, median 2.68 Å, average length, middle 80% 2.45–2.70 Å, crystals 69, example Cs2GaAuCl6

* * *

Mixtures of solids and their lowest-energy products at 0 K

CuCl2 + VCl5: no products of lower energy found
CrO3 + 2 Tm -> Cr + Tm2O3   -314 ± 3 kcal/mol
9 CuS + 3 U -> 3 Cu + 2 Cu2S + Cu2U3S7   -333 ± 40 kcal/mol
CO2 + Hg: no products of lower energy found
Ho2O3 + Th: no products of lower energy found
AgI + ErI3: no products of lower energy found
EuS + B2S3 -> EuB2S4   -4 ± 4 kcal/mol
30 CrTe3 + 10 Cs2Te -> 17 Te + 7 Cs2Te5 + 6 CsCr5Te8   -233 ± 40 kcal/mol

* * *

Median bond lengths in relaxed crystals

bond,neighbours,"average length, median (Å)","average length, middle 80% (Å)",crystals,example
Cu–Cl,2,2.12,2.09–2.19,6,Cu6PbSe2Cl5O8
Cu–Cl,3,2.25,2.16–2.33,7,Rb4Cu5Cl9
Cu–Cl,4,2.34,2.24–2.41,35,CuC2N2Cl4
Cu–Cl,6,2.51,2.47–2.56,77,Cs2TlCuCl6